Lowest-energy products of mixtures of solids, 0 K (computed, from a machine-learned potential)

EuS + Sn: no products of lower energy found
PF5 + SmF3: no products of lower energy found
TlF3 + WF6: no products of lower energy found
ReCl4 + ScCl3: no products of lower energy found
RuCl3 + BCl3: no products of lower energy found
OsO2 + Hg: no products of lower energy found
SrO + Co: no products of lower energy found
Sm2S3 + MoS2: no products of lower energy found